Relaxed crystal structures (calculated, from a machine-learned potential, ±5 kJ/mol per atom)

K4Ti4I12O
Space group I4/m (No. 87), 42 atoms in the conventional cell
Cell: a = 13.589 Å, c = 7.967 Å
K ×8 at 0.5849 0.1838 0.0000; neighbours 10 I at 3.46–4.03 Å
Ti ×8 at 0.5293 0.3541 0.5000; neighbours 1 O at 2.02 Å, 5 I at 2.82–2.86 Å, 2 Ti at 2.86 Å
I ×8 at 0.6462 0.9367 0.0000; neighbours 1 Ti at 2.86 Å, 4 K at 3.46–4.03 Å
I ×16 at 0.1761 0.8826 0.2462; neighbours 2 Ti at 2.82 Å, 3 K at 3.59–3.91 Å
O ×2 at 0.0000 0.0000 0.0000; neighbours 4 Ti at 2.02 Å
Volume 735.6 Å³ per formula unit, formation energy -2791 kJ/mol

---

LiCo2P3O12
Space group Pna2_1 (No. 33), 72 atoms in the conventional cell
Cell: a = 8.596 Å, b = 8.486 Å, c = 11.864 Å
Li ×4 at 0.2743 0.9617 0.8163; neighbours 4 O at 1.89–1.95 Å
Co ×4 at 0.0530 0.9931 0.3835; neighbours 6 O at 1.84–2.07 Å
Co ×4 at 0.5315 0.0033 0.1093; neighbours 6 O at 1.84–2.06 Å
P ×4 at 0.7598 0.7966 0.5027; neighbours 4 O at 1.51–1.55 Å
P ×4 at 0.8927 0.8609 0.1432; neighbours 4 O at 1.49–1.55 Å
P ×4 at 0.6041 0.8506 0.8510; neighbours 4 O at 1.52–1.56 Å
O ×4 at 0.3696 0.7994 0.5742; neighbours 1 P at 1.51 Å, 1 Co at 1.92 Å
O ×4 at 0.1488 0.8129 0.4355; neighbours 1 P at 1.55 Å, 1 Co at 1.84 Å
O ×4 at 0.4070 0.8172 0.1712; neighbours 1 P at 1.55 Å, 1 Co at 2.04 Å
O ×4 at 0.0976 0.8280 0.8382; neighbours 1 P at 1.52 Å, 1 Li at 1.91 Å, 1 Co at 2.07 Å
O ×4 at 0.8417 0.8980 0.4152; neighbours 1 P at 1.52 Å, 1 Li at 1.95 Å, 1 Co at 2.02 Å
O ×4 at 0.9361 0.8968 0.0240; neighbours 1 P at 1.49 Å, 1 Co at 1.91 Å
O ×4 at 0.7355 0.9236 0.1771; neighbours 1 P at 1.51 Å, 1 Li at 1.92 Å, 1 Co at 2.04 Å
O ×4 at 0.4841 0.9296 0.7759; neighbours 1 P at 1.52 Å, 1 Li at 1.89 Å, 1 Co at 2.06 Å
O ×4 at 0.6639 0.9049 0.5788; neighbours 1 P at 1.53 Å, 1 Co at 1.89 Å
O ×4 at 0.7704 0.9033 0.8248; neighbours 1 P at 1.53 Å, 1 Co at 1.89 Å
O ×4 at 0.5662 0.9014 0.9742; neighbours 1 P at 1.56 Å, 1 Co at 1.84 Å
O ×4 at 0.0246 0.9125 0.2241; neighbours 1 P at 1.55 Å, 1 Co at 2.03 Å
Volume 216.3 Å³ per formula unit, formation energy -3144 kJ/mol

---

La3Ni4Si4
Space group Immm (No. 71), 22 atoms in the conventional cell
Cell: a = 4.123 Å, b = 4.168 Å, c = 23.565 Å
La ×4 at 0.5000 0.0000 0.8500; neighbours 8 Ni at 3.10–3.17 Å, 7 Si at 3.12–3.52 Å, 6 La at 4.09–4.17 Å
La ×2 at 0.5000 0.5000 0.5000; neighbours 4 Ni at 3.14 Å, 8 Si at 3.17 Å, 8 La at 4.09–4.17 Å
Si ×4 at 0.5000 0.0000 0.7007; neighbours 5 Ni at 2.37–2.38 Å, 5 La at 3.17–3.52 Å
Si ×4 at 0.5000 0.5000 0.9485; neighbours 2 Ni at 2.35 Å, 1 Si at 2.43 Å, 6 La at 3.12–3.17 Å
Ni ×4 at 0.5000 0.5000 0.7484; neighbours 4 Si at 2.37–2.38 Å, 4 Ni at 2.93 Å, 4 La at 3.10–3.17 Å
Ni ×4 at 0.5000 0.0000 0.5998; neighbours 3 Si at 2.35–2.38 Å, 6 La at 3.14–3.16 Å
Volume 202.5 Å³ per formula unit, formation energy -806 kJ/mol


Relaxed crystal structures (±0.05 eV per atom)

CaCu2O4
Space group P1 (No. 1), 56 atoms in the conventional cell
Cell: a = 6.071 Å, b = 6.431 Å, c = 20.018 Å, α = 90.70 °, β = 95.76 °, γ = 116.26 °
Ca ×1 at 0.3059 0.7078 0.9790; neighbours 7 O at 2.18–3.12 Å
Ca ×1 at 0.7197 0.5804 0.8798; neighbours 7 O at 2.23–2.73 Å
Ca ×1 at 0.8090 0.9473 0.6666; neighbours 7 O at 2.22–3.15 Å
Ca ×1 at 0.3037 0.0005 0.5957; neighbours 6 O at 2.18–2.45 Å
Ca ×1 at 0.7641 0.1853 0.3669; neighbours 7 O at 2.27–2.59 Å
Ca ×1 at 0.0203 0.5317 0.5135; neighbours 6 O at 2.25–2.45 Å
Ca ×1 at 0.2572 0.3221 0.1319; neighbours 7 O at 2.28–2.58 Å
Ca ×1 at 0.5126 0.7469 0.2525; neighbours 6 O at 2.31–2.39 Å
Cu ×1 at 0.7064 0.0789 0.8724; neighbours 5 O at 1.83–2.35 Å
Cu ×1 at 0.4844 0.2526 0.7490; neighbours 5 O at 1.82–2.29 Å
Cu ×1 at 0.1955 0.0808 0.8688; neighbours 4 O at 1.77–1.85 Å
Cu ×1 at 0.3238 0.2064 0.4561; neighbours 4 O at 1.78–2.01 Å
Cu ×1 at 0.3105 0.4641 0.6392; neighbours 5 O at 1.83–2.39 Å
Cu ×1 at 0.0927 0.4437 0.7854; neighbours 4 O at 1.85–1.92 Å
Cu ×1 at 0.8495 0.4365 0.2080; neighbours 3 O at 1.77–1.85 Å
Cu ×1 at 0.7924 0.4600 0.6424; neighbours 5 O at 1.82–2.47 Å
Cu ×1 at 0.7846 0.6859 0.3859; neighbours 4 O at 1.81–1.89 Å
Cu ×1 at 0.5682 0.6234 0.5112; neighbours 5 O at 1.89–2.43 Å
Cu ×1 at 0.2693 0.6750 0.3857; neighbours 4 O at 1.83–1.90 Å
Cu ×1 at 0.7584 0.8309 0.1209; neighbours 4 O at 1.81–1.85 Å
Cu ×1 at 0.2431 0.8270 0.1198; neighbours 4 O at 1.81–1.90 Å
Cu ×1 at 0.1758 0.0594 0.2947; neighbours 3 O at 1.78–1.86 Å
Cu ×1 at 0.9865 0.9928 0.9945; neighbours 5 O at 1.91–2.30 Å
Cu ×1 at 0.6320 0.1901 0.0160; neighbours 4 O at 1.89–2.07 Å
O ×1 at 0.0858 0.8572 0.9250; neighbours 2 Cu at 1.77–1.91 Å, 2 Ca at 2.18–2.23 Å
O ×1 at 0.8774 0.9642 0.8247; neighbours 2 Cu at 1.84 Å, 2 Ca at 2.53–3.15 Å
O ×1 at 0.6589 0.8626 0.9351; neighbours 2 Cu at 1.83–2.02 Å, 2 Ca at 2.21–2.30 Å
O ×1 at 0.0423 0.3356 0.9485; neighbours 1 O at 1.51 Å, 1 Ca at 2.25 Å, 2 Cu at 2.30–2.35 Å
O ×1 at 0.0927 0.7170 0.7575; neighbours 1 O at 1.38 Å, 1 Cu at 1.85 Å
O ×1 at 0.6336 0.1840 0.6834; neighbours 2 Cu at 1.82–1.85 Å, 2 Ca at 2.25–2.37 Å
O ×1 at 0.7647 0.3086 0.8110; neighbours 3 Cu at 1.87–1.92 Å, 1 Ca at 2.34 Å
O ×1 at 0.4536 0.3313 0.5488; neighbours 4 Cu at 1.89–2.47 Å, 1 Ca at 2.18 Å
O ×1 at 0.2204 0.1995 0.6870; neighbours 2 Cu at 1.83–1.85 Å, 2 Ca at 2.29–2.44 Å
O ×1 at 0.5090 0.1888 0.9154; neighbours 3 Cu at 1.85–2.07 Å, 2 Ca at 2.42–3.12 Å
O ×1 at 0.6168 0.5744 0.6871; neighbours 3 Cu at 1.83–2.29 Å, 1 Ca at 2.22 Å
O ×1 at 0.3219 0.3274 0.8144; neighbours 3 Cu at 1.85–1.90 Å, 1 Ca at 2.46 Å
O ×1 at 0.1640 0.3976 0.4299; neighbours 2 Cu at 1.87–1.92 Å, 2 Ca at 2.29–2.40 Å
O ×1 at 0.9755 0.3285 0.6059; neighbours 2 Cu at 1.86 Å, 2 Ca at 2.25–2.58 Å
O ×1 at 0.4179 0.7158 0.5843; neighbours 2 Cu at 1.87–2.01 Å, 3 Ca at 2.24–2.57 Å
O ×1 at 0.9551 0.5632 0.3420; neighbours 2 Cu at 1.83 Å, 1 Ca at 2.27 Å
O ×1 at 0.6655 0.4357 0.4396; neighbours 3 Cu at 1.85–2.15 Å, 2 Ca at 2.32–2.46 Å
O ×1 at 0.3218 0.7226 0.7573; neighbours 1 O at 1.38 Å, 1 Cu at 1.86 Å
O ×1 at 0.1805 0.9078 0.4744; neighbours 1 Cu at 1.78 Å, 2 Ca at 2.35–2.45 Å
O ×1 at 0.9189 0.7223 0.5964; neighbours 2 Cu at 1.82–2.43 Å, 3 Ca at 2.23–2.35 Å
O ×1 at 0.3242 0.3373 0.2614; neighbours 1 Cu at 1.78 Å, 2 Ca at 2.38–2.58 Å
O ×1 at 0.6650 0.5831 0.1735; neighbours 2 Cu at 1.83–1.85 Å, 2 Ca at 2.35 Å
O ×1 at 0.8720 0.9143 0.3273; neighbours 2 Cu at 1.81–1.85 Å, 2 Ca at 2.28–2.32 Å
O ×1 at 0.4316 0.6992 0.0857; neighbours 2 Cu at 1.84–1.85 Å, 2 Ca at 2.21–2.42 Å
O ×1 at 0.1540 0.5969 0.1782; neighbours 2 Cu at 1.82–1.84 Å, 2 Ca at 2.31–2.33 Å
O ×1 at 0.5991 0.8052 0.4296; neighbours 3 Cu at 1.89–2.00 Å, 1 Ca at 2.59 Å
O ×1 at 0.6924 0.1559 0.2381; neighbours 1 Cu at 1.77 Å, 2 Ca at 2.39–2.56 Å
O ×1 at 0.3658 0.9175 0.3310; neighbours 2 Cu at 1.83–1.86 Å, 2 Ca at 2.29–2.36 Å
O ×1 at 0.9144 0.4399 0.9892; neighbours 1 O at 1.51 Å, 1 Cu at 1.89 Å, 2 Ca at 2.27–2.73 Å
O ×1 at 0.3144 0.0459 0.0528; neighbours 3 Cu at 1.90–2.09 Å, 2 Ca at 2.52–2.59 Å
O ×1 at 0.0724 0.9486 0.1620; neighbours 2 Cu at 1.81 Å, 1 Ca at 2.28 Å
O ×1 at 0.8525 0.0830 0.0677; neighbours 3 Cu at 1.85–1.97 Å, 1 Ca at 2.45 Å
Volume 87.0 Å³ per formula unit, formation energy -8.71 eV per formula unit

---

K2LiMnCPO7
Space group P2_1/m (No. 11), 26 atoms in the conventional cell
Cell: a = 5.334 Å, b = 7.017 Å, c = 9.142 Å, β = 90.14 °
K ×4 at 0.2358 0.5018 0.7241; neighbours 9 O at 2.62–3.37 Å
Li ×2 at 0.2976 0.7500 0.3655; neighbours 4 O at 1.85–2.13 Å
Mn ×2 at 0.7149 0.7500 0.8808; neighbours 5 O at 2.02–2.33 Å
P ×2 at 0.7824 0.2500 0.9155; neighbours 4 O at 1.54 Å
C ×2 at 0.8045 0.7500 0.5417; neighbours 3 O at 1.28 Å
O ×2 at 0.0201 0.2500 0.5540; neighbours 1 C at 1.28 Å, 1 Li at 1.85 Å, 4 K at 2.62–3.37 Å
O ×2 at 0.5731 0.7500 0.5022; neighbours 1 C at 1.29 Å, 1 Li at 1.93 Å, 4 K at 2.91–3.23 Å
O ×2 at 0.8675 0.7500 0.6770; neighbours 1 C at 1.28 Å, 1 Mn at 2.04 Å, 2 K at 2.66 Å
O ×2 at 0.3428 0.7500 0.9332; neighbours 1 P at 1.54 Å, 1 Mn at 2.04 Å, 2 K at 2.65 Å
O ×2 at 0.0696 0.2500 0.9373; neighbours 1 P at 1.54 Å, 1 Mn at 2.02 Å, 2 K at 2.78 Å
O ×4 at 0.7066 0.0737 0.8245; neighbours 1 P at 1.54 Å, 1 Li at 2.13 Å, 1 Mn at 2.33 Å, 2 K at 2.72–3.02 Å
Volume 171.1 Å³ per formula unit, formation energy -29.80 eV per formula unit

---

SrPd2Ag3
Space group P6/mmm (No. 191), 6 atoms in the conventional cell
Cell: a = 5.502 Å, c = 4.515 Å
Sr ×1 at 0.0000 0.0000 0.0000; neighbours 6 Pd at 3.18 Å, 12 Ag at 3.56 Å, 2 Sr at 4.52 Å
Ag ×3 at 0.5000 0.0000 0.5000; neighbours 4 Ag at 2.75 Å, 4 Pd at 2.76 Å, 4 Sr at 3.56 Å
Pd ×2 at 0.3333 0.6667 0.0000; neighbours 6 Ag at 2.76 Å, 3 Pd at 3.18 Å, 3 Sr at 3.18 Å
Volume 118.4 Å³ per formula unit, formation energy -1.73 eV per formula unit